# Crystal structures (computed, ±0.05 eV per atom)

### MgAl4H12O12
Space group P1 (No. 1), 29 atoms in the conventional cell
Cell: a = 5.133 Å, b = 6.946 Å, c = 7.437 Å, α = 89.84 °, β = 69.87 °, γ = 68.52 °
Mg ×1 at 0.4320 0.1406 0.6173; neighbours 4 O at 1.88–2.12 Å, 1 H at 1.90 Å
Al ×1 at 0.6924 0.8129 0.8427; neighbours 6 O at 1.83–2.03 Å
Al ×1 at 0.3429 0.1741 0.1650; neighbours 6 O at 1.77–2.02 Å
Al ×1 at 0.3476 0.6572 0.6574; neighbours 6 O at 1.88–1.99 Å
Al ×1 at 0.6693 0.3401 0.3012; neighbours 6 O at 1.81–2.00 Å
H ×1 at 0.4313 0.5769 0.9715; neighbours 1 O at 0.97 Å
H ×1 at 0.7620 0.2837 0.9383; neighbours 1 O at 0.97 Å
H ×1 at 0.0039 0.2439 0.7308; neighbours 1 Mg at 1.90 Å
H ×1 at 0.8045 0.7317 0.4817; neighbours 1 O at 0.97 Å
H ×1 at 0.8035 0.3269 0.6127; neighbours 1 O at 0.98 Å
H ×1 at 0.4549 0.7180 0.3165; neighbours 1 O at 0.97 Å
H ×1 at 0.8163 0.8771 0.1196; neighbours 1 O at 0.96 Å
H ×1 at 0.1951 0.0669 0.9340; neighbours 1 O at 0.97 Å
H ×1 at 0.0122 0.4407 0.7579; neighbours 1 O at 0.98 Å
H ×1 at 0.9983 0.4985 0.0869; neighbours 1 O at 0.96 Å
H ×1 at 0.0422 0.9686 0.3270; neighbours 1 O at 0.96 Å
H ×1 at 0.9898 0.0488 0.7231; neighbours 1 O at 0.98 Å
O ×1 at 0.4193 0.6849 0.8884; neighbours 1 H at 0.97 Å, 2 Al at 1.86–1.90 Å
O ×1 at 0.6068 0.3154 0.0665; neighbours 1 H at 0.97 Å, 2 Al at 1.90 Å
O ×1 at 0.4034 0.2157 0.3797; neighbours 2 Al at 1.77–1.81 Å, 1 Mg at 1.88 Å
O ×1 at 0.6214 0.8094 0.5903; neighbours 1 H at 0.97 Å, 2 Al at 1.99–2.03 Å, 1 Mg at 2.12 Å
O ×1 at 0.6245 0.3679 0.5789; neighbours 1 H at 0.98 Å, 2 Al at 1.93–2.00 Å, 1 Mg at 2.12 Å
O ×1 at 0.3888 0.6214 0.3952; neighbours 1 H at 0.97 Å, 2 Al at 1.89 Å
O ×1 at 0.6381 0.8850 0.0984; neighbours 1 H at 0.96 Å, 2 Al at 1.87–1.96 Å
O ×1 at 0.3815 0.0883 0.8953; neighbours 1 H at 0.97 Å, 2 Al at 1.92–2.02 Å, 1 Mg at 2.04 Å
O ×1 at 0.0307 0.5726 0.7833; neighbours 1 H at 0.98 Å, 2 Al at 1.83–1.88 Å
O ×1 at 0.9961 0.4204 0.1941; neighbours 1 H at 0.96 Å, 2 Al at 1.88–1.91 Å
O ×1 at 0.0230 0.0810 0.2511; neighbours 1 H at 0.96 Å, 2 Al at 1.89–1.95 Å
O ×1 at 0.0006 0.9051 0.7209; neighbours 1 H at 0.98 Å, 2 Al at 1.87 Å
Volume 229.3 Å³ per formula unit, formation energy -56.02 eV per formula unit

### LiBa2Si3
Space group Fddd (No. 70), 96 atoms in the conventional cell, origin choice 2
Cell: a = 8.686 Å, b = 15.106 Å, c = 19.244 Å
Ba ×16 at 0.3750 0.8750 0.7506; neighbours 8 Si at 3.47–3.56 Å, 4 Li at 3.48 Å, 8 Ba at 4.34–4.82 Å
Ba ×16 at 0.8750 0.3750 0.5003; neighbours 10 Si at 3.34–3.57 Å, 2 Li at 3.47 Å, 8 Ba at 4.34–4.82 Å
Li ×16 at 0.8750 0.5422 0.8750; neighbours 3 Si at 2.63 Å, 6 Ba at 3.47 Å
Si ×32 at 0.6379 0.7960 0.8715; neighbours 2 Si at 2.39 Å, 1 Li at 2.64 Å, 6 Ba at 3.34–3.57 Å
Si ×16 at 0.1250 0.4665 0.6250; neighbours 2 Si at 2.39 Å, 1 Li at 2.63 Å, 6 Ba at 3.40–3.53 Å
Volume 157.8 Å³ per formula unit, formation energy -2.96 eV per formula unit

### SnH10C3N3SCl2
Space group P2/c (No. 13), 80 atoms in the conventional cell
Cell: a = 13.118 Å, b = 6.149 Å, c = 12.825 Å, β = 111.84 °
Sn ×4 at 0.6756 0.3364 0.5551; neighbours 2 C at 2.11 Å, 1 N at 2.33 Å, 1 Cl at 2.50 Å, 1 S at 2.52 Å
H ×4 at 0.9707 0.9846 0.6342; neighbours 1 N at 1.04 Å
H ×4 at 0.8020 0.9098 0.6254; neighbours 1 N at 1.02 Å
H ×4 at 0.0982 0.2119 0.6371; neighbours 1 N at 1.02 Å
H ×4 at 0.0782 0.5000 0.6289; neighbours 1 N at 1.03 Å
H ×4 at 0.6823 0.1232 0.7406; neighbours 1 C at 1.09 Å
H ×4 at 0.6990 0.4102 0.7666; neighbours 1 C at 1.09 Å
H ×4 at 0.5658 0.3007 0.6918; neighbours 1 C at 1.09 Å
H ×4 at 0.5701 0.0733 0.3834; neighbours 1 C at 1.09 Å
H ×4 at 0.5465 0.3509 0.3407; neighbours 1 C at 1.09 Å
H ×4 at 0.6744 0.2224 0.3554; neighbours 1 C at 1.09 Å
C ×4 at 0.9446 0.3153 0.6093; neighbours 2 N at 1.31–1.36 Å, 1 S at 1.71 Å
C ×4 at 0.6529 0.2844 0.7082; neighbours 3 H at 1.09 Å, 1 Sn at 2.12 Å
C ×4 at 0.6078 0.2318 0.3867; neighbours 3 H at 1.09 Å, 1 Sn at 2.11 Å
S ×4 at 0.8535 0.5258 0.5805; neighbours 1 C at 1.71 Å, 1 Sn at 2.52 Å
N ×4 at 0.8095 0.0662 0.6027; neighbours 1 H at 1.02 Å, 1 N at 1.31 Å, 1 Sn at 2.33 Å
N ×4 at 0.9123 0.1078 0.6184; neighbours 1 H at 1.04 Å, 1 N at 1.31 Å, 1 C at 1.36 Å
N ×4 at 0.0487 0.3448 0.6265; neighbours 2 H at 1.02 Å, 1 C at 1.31 Å
Cl ×4 at 0.6083 0.7197 0.5295; neighbours 1 Sn at 2.50 Å
Cl ×4 at 0.8780 0.1590 0.3448
Volume 240.1 Å³ per formula unit, formation energy -3.73 eV per formula unit